Relaxed crystal structures (computed, from a machine-learned potential, ±0.03 eV per atom)

Li6CrSn3P6O24
Space group P1 (No. 1), 40 atoms in the conventional cell
Cell: a = 8.122 Å, b = 8.362 Å, c = 9.147 Å, α = 116.72 °, β = 91.82 °, γ = 117.31 °
Li ×1 at 0.0757 0.1065 0.9722; neighbours 5 O at 1.98–2.37 Å
Li ×1 at 0.0931 0.5729 0.3370; neighbours 5 O at 2.00–2.16 Å
Li ×1 at 0.6402 0.1714 0.5307; neighbours 3 O at 1.87–2.42 Å
Li ×1 at 0.9132 0.6032 0.8813; neighbours 4 O at 1.95–1.98 Å
Li ×1 at 0.2156 0.0603 0.6369; neighbours 4 O at 1.88–2.07 Å
Li ×1 at 0.6531 0.8742 0.8063; neighbours 5 O at 1.85–2.43 Å
Cr ×1 at 0.8515 0.7076 0.5664; neighbours 5 O at 1.99–2.28 Å
Sn ×1 at 0.1424 0.3136 0.4642; neighbours 6 O at 1.99–2.08 Å
Sn ×1 at 0.3444 0.6757 0.0490; neighbours 6 O at 2.00–2.09 Å
Sn ×1 at 0.6340 0.3125 0.9971; neighbours 4 O at 2.19–2.51 Å
P ×1 at 0.7632 0.1183 0.1802; neighbours 4 O at 1.50–1.56 Å
P ×1 at 0.0630 0.8285 0.2682; neighbours 4 O at 1.51–1.56 Å
P ×1 at 0.4314 0.4842 0.2583; neighbours 4 O at 1.49–1.57 Å
P ×1 at 0.5271 0.4771 0.7250; neighbours 4 O at 1.51–1.55 Å
P ×1 at 0.9644 0.2269 0.7575; neighbours 4 O at 1.50–1.57 Å
P ×1 at 0.2281 0.7819 0.7578; neighbours 4 O at 1.51–1.56 Å
O ×1 at 0.1891 0.7105 0.8903; neighbours 1 P at 1.56 Å, 1 Li at 1.98 Å, 1 Sn at 2.09 Å
O ×1 at 0.4972 0.5639 0.9042; neighbours 1 P at 1.55 Å, 1 Sn at 2.06 Å
O ×1 at 0.8557 0.1603 0.3554; neighbours 1 P at 1.56 Å, 1 Sn at 2.01 Å, 1 Li at 2.42 Å
O ×1 at 0.1089 0.3758 0.9436; neighbours 1 P at 1.57 Å, 1 Sn at 2.05 Å, 1 Li at 2.28 Å
O ×1 at 0.5426 0.9810 0.1459; neighbours 1 P at 1.54 Å, 1 Sn at 2.00 Å
O ×1 at 0.8069 0.3328 0.2098; neighbours 1 P at 1.55 Å, 1 Li at 2.06 Å, 1 Sn at 2.26 Å
O ×1 at 0.1590 0.0597 0.3169; neighbours 1 P at 1.54 Å, 1 Sn at 2.01 Å
O ×1 at 0.2167 0.7654 0.2336; neighbours 1 P at 1.56 Å, 1 Sn at 2.04 Å, 1 Li at 2.11 Å
O ×1 at 0.4806 0.6678 0.2312; neighbours 1 P at 1.54 Å, 1 Sn at 2.01 Å
O ×1 at 0.4134 0.5157 0.6207; neighbours 1 P at 1.54 Å, 1 Sn at 1.99 Å, 1 Li at 2.35 Å
O ×1 at 0.7396 0.6116 0.7359; neighbours 1 P at 1.54 Å, 2 Li at 1.95–2.43 Å, 1 Cr at 2.10 Å
O ×1 at 0.0943 0.2219 0.6367; neighbours 1 P at 1.55 Å, 1 Li at 2.01 Å, 1 Sn at 2.02 Å
O ×1 at 0.0227 0.8054 0.4235; neighbours 1 P at 1.54 Å, 2 Li at 1.95–2.10 Å, 1 Cr at 2.08 Å
O ×1 at 0.2363 0.4242 0.3055; neighbours 1 P at 1.57 Å, 1 Li at 2.00 Å, 1 Sn at 2.04 Å
O ×1 at 0.5982 0.5466 0.3891; neighbours 1 P at 1.49 Å, 1 Cr at 1.99 Å
O ×1 at 0.4651 0.2478 0.6447; neighbours 1 P at 1.51 Å, 2 Li at 1.88–1.96 Å
O ×1 at 0.8418 0.3071 0.7288; neighbours 1 P at 1.50 Å, 2 Li at 1.87–1.98 Å
O ×1 at 0.8510 0.0088 0.7307; neighbours 1 P at 1.51 Å, 2 Li at 1.85–2.37 Å, 1 Cr at 2.28 Å
O ×1 at 0.1222 0.5793 0.5754; neighbours 1 P at 1.56 Å, 1 Sn at 2.08 Å, 1 Li at 2.16 Å
O ×1 at 0.4432 0.9195 0.7925; neighbours 1 P at 1.51 Å, 1 Li at 1.92 Å, 1 Sn at 2.51 Å
O ×1 at 0.8876 0.6813 0.1111; neighbours 1 P at 1.51 Å, 1 Li at 1.95 Å, 1 Sn at 2.45 Å
O ×1 at 0.1208 0.8950 0.7617; neighbours 1 P at 1.54 Å, 2 Li at 2.07–2.13 Å, 1 Cr at 2.13 Å
O ×1 at 0.3818 0.2862 0.0870; neighbours 1 P at 1.54 Å, 1 Li at 2.13 Å, 1 Sn at 2.19 Å
O ×1 at 0.8339 0.0176 0.0376; neighbours 1 P at 1.50 Å, 2 Li at 1.98–1.99 Å
Volume 470.3 Å³ per formula unit, formation energy −96.17 eV per formula unit

---

Li6Cr3TiP6O24
Space group P1 (No. 1), 40 atoms in the conventional cell
Cell: a = 8.209 Å, b = 8.243 Å, c = 8.872 Å, α = 62.41 °, β = 89.95 °, γ = 60.14 °
Li ×1 at 0.3196 0.6081 0.1336; neighbours 4 O at 1.94–2.07 Å
Li ×1 at 0.7353 0.9456 0.1377; neighbours 4 O at 1.90–2.06 Å
Li ×1 at 0.1745 0.0877 0.3557; neighbours 4 O at 1.97–2.32 Å
Li ×1 at 0.2637 0.0755 0.8676; neighbours 4 O at 1.89–2.05 Å
Li ×1 at 0.6832 0.4085 0.8712; neighbours 4 O at 1.91–2.05 Å
Li ×1 at 0.8227 0.9377 0.6380; neighbours 4 O at 1.95–2.32 Å
Ti ×1 at 0.8632 0.2978 0.5689; neighbours 6 O at 1.95–2.08 Å
Cr ×1 at 0.1384 0.7255 0.4330; neighbours 6 O at 1.93–2.02 Å
Cr ×1 at 0.3482 0.3145 0.0406; neighbours 6 O at 1.94–2.00 Å
Cr ×1 at 0.6522 0.7084 0.9580; neighbours 6 O at 1.96–2.02 Å
P ×1 at 0.0404 0.5083 0.2481; neighbours 4 O at 1.53 Å
P ×1 at 0.4589 0.8023 0.2472; neighbours 4 O at 1.50–1.57 Å
P ×1 at 0.7459 0.2216 0.2451; neighbours 4 O at 1.51–1.54 Å
P ×1 at 0.2588 0.7965 0.7541; neighbours 4 O at 1.53 Å
P ×1 at 0.5347 0.2228 0.7512; neighbours 4 O at 1.50–1.57 Å
P ×1 at 0.9600 0.5178 0.7522; neighbours 4 O at 1.52–1.54 Å
O ×1 at 0.1678 0.3299 0.8846; neighbours 1 P at 1.54 Å, 1 Li at 1.92 Å, 1 Cr at 1.94 Å
O ×1 at 0.2240 0.6336 0.9030; neighbours 1 P at 1.54 Å, 1 Cr at 1.95 Å, 1 Li at 2.07 Å
O ×1 at 0.1326 0.6214 0.2695; neighbours 1 P at 1.53 Å, 1 Li at 1.94 Å, 1 Cr at 2.01 Å
O ×1 at 0.5493 0.2543 0.9105; neighbours 1 P at 1.57 Å, 2 Li at 1.98–2.06 Å, 1 Cr at 2.00 Å
O ×1 at 0.1687 0.3528 0.1871; neighbours 1 P at 1.53 Å, 1 Cr at 1.97 Å, 1 Li at 1.97 Å
O ×1 at 0.0304 0.3571 0.4261; neighbours 1 P at 1.53 Å, 1 Ti at 1.95 Å, 1 Li at 2.32 Å
O ×1 at 0.2573 0.8757 0.2789; neighbours 1 P at 1.53 Å, 1 Li at 1.97 Å, 1 Cr at 2.00 Å
O ×1 at 0.4898 0.9888 0.1903; neighbours 1 P at 1.53 Å, 1 Li at 1.96 Å, 1 Cr at 1.98 Å
O ×1 at 0.5280 0.3053 0.1976; neighbours 1 P at 1.53 Å, 1 Li at 1.98 Å, 1 Cr at 1.98 Å
O ×1 at 0.1910 0.8365 0.5729; neighbours 1 P at 1.53 Å, 1 Cr at 2.00 Å, 1 Li at 2.01 Å
O ×1 at 0.1346 0.0148 0.7463; neighbours 1 P at 1.53 Å, 1 Li at 1.89 Å, 1 Ti at 2.08 Å
O ×1 at 0.3724 0.4343 0.5894; neighbours 1 P at 1.50 Å, 1 Cr at 1.93 Å
O ×1 at 0.6217 0.5938 0.4098; neighbours 1 P at 1.50 Å, 1 Ti at 1.97 Å
O ×1 at 0.8760 0.0014 0.2555; neighbours 1 P at 1.54 Å, 1 Li at 1.90 Å, 1 Cr at 2.02 Å
O ×1 at 0.8065 0.1845 0.4252; neighbours 1 P at 1.51 Å, 1 Li at 1.97 Å, 1 Ti at 2.06 Å
O ×1 at 0.4775 0.7109 0.7992; neighbours 1 P at 1.54 Å, 1 Li at 1.95 Å, 1 Cr at 2.00 Å
O ×1 at 0.5039 0.0364 0.8073; neighbours 1 P at 1.53 Å, 1 Li at 1.95 Å, 1 Cr at 1.99 Å
O ×1 at 0.7359 0.1494 0.7184; neighbours 1 P at 1.53 Å, 1 Li at 1.99 Å, 1 Ti at 2.03 Å
O ×1 at 0.9697 0.6642 0.5723; neighbours 1 P at 1.52 Å, 1 Cr at 1.95 Å, 1 Li at 2.32 Å
O ×1 at 0.8335 0.6755 0.8127; neighbours 1 P at 1.54 Å, 1 Li at 1.95 Å, 1 Cr at 1.97 Å
O ×1 at 0.4499 0.7664 0.0895; neighbours 1 P at 1.57 Å, 2 Li at 1.98–2.05 Å, 1 Cr at 2.02 Å
O ×1 at 0.8672 0.4019 0.7388; neighbours 1 P at 1.53 Å, 1 Li at 1.91 Å, 1 Ti at 2.06 Å
O ×1 at 0.7797 0.3869 0.0972; neighbours 1 P at 1.54 Å, 1 Cr at 1.96 Å, 1 Li at 2.05 Å
O ×1 at 0.8326 0.6947 0.1159; neighbours 1 P at 1.54 Å, 1 Li at 1.92 Å, 1 Cr at 1.96 Å
Volume 440.3 Å³ per formula unit, formation energy −105.29 eV per formula unit

---

Li2CrTiP3O12
Space group P2_1/c (No. 14), 76 atoms in the conventional cell
Cell: a = 8.477 Å, b = 8.568 Å, c = 14.551 Å, β = 125.28 °
Li ×4 at 0.9695 0.7821 0.1794; neighbours 4 O at 1.91–1.97 Å
Li ×4 at 0.5938 0.7201 0.8152; neighbours 4 O at 1.89–1.97 Å
Ti ×4 at 0.1430 0.9598 0.3891; neighbours 6 O at 1.85–2.01 Å
Cr ×4 at 0.3677 0.5313 0.6154; neighbours 6 O at 1.93–2.02 Å
P ×4 at 0.4576 0.2538 0.4963; neighbours 4 O at 1.50–1.54 Å
P ×4 at 0.0407 0.1053 0.1457; neighbours 4 O at 1.50–1.55 Å
P ×4 at 0.7494 0.3896 0.8526; neighbours 4 O at 1.52–1.54 Å
O ×4 at 0.3760 0.8648 0.4410; neighbours 1 P at 1.54 Å, 1 Ti at 1.85 Å
O ×4 at 0.5265 0.6432 0.5811; neighbours 1 P at 1.50 Å, 1 Cr at 1.94 Å
O ×4 at 0.0852 0.5982 0.1613; neighbours 1 P at 1.53 Å, 1 Li at 1.95 Å, 1 Ti at 2.01 Å
O ×4 at 0.7762 0.8848 0.8506; neighbours 1 P at 1.52 Å, 1 Li at 1.93 Å, 1 Cr at 2.00 Å
O ×4 at 0.2655 0.1629 0.4237; neighbours 1 P at 1.54 Å, 1 Ti at 1.94 Å, 1 Li at 1.95 Å
O ×4 at 0.4523 0.3368 0.5869; neighbours 1 P at 1.52 Å, 1 Cr at 1.95 Å, 1 Li at 1.95 Å
O ×4 at 0.8655 0.0523 0.0343; neighbours 1 P at 1.50 Å, 1 Cr at 1.93 Å
O ×4 at 0.8292 0.4284 0.9757; neighbours 1 P at 1.54 Å, 1 Ti at 1.86 Å
O ×4 at 0.0082 0.2680 0.1787; neighbours 1 P at 1.55 Å, 1 Ti at 1.96 Å, 1 Li at 1.97 Å
O ×4 at 0.6705 0.2241 0.8240; neighbours 1 P at 1.52 Å, 1 Li at 1.97 Å, 1 Cr at 1.98 Å
O ×4 at 0.5931 0.5092 0.7781; neighbours 1 P at 1.52 Å, 1 Li at 1.89 Å, 1 Cr at 2.02 Å
O ×4 at 0.0727 0.9858 0.2345; neighbours 1 P at 1.54 Å, 1 Li at 1.91 Å, 1 Ti at 1.98 Å
Volume 215.7 Å³ per formula unit, formation energy −51.40 eV per formula unit

---

LiCrVP4O14
Space group P1 (No. 1), 63 atoms in the conventional cell
Cell: a = 7.071 Å, b = 7.870 Å, c = 13.390 Å, α = 90.01 °, β = 97.39 °, γ = 90.08 °
Li: neighbours 4 O at 1.93–2.10 Å
V: neighbours 6 O at 1.83–1.98 Å
Cr: neighbours 6 O at 1.93–2.01 Å
P: neighbours 4 O at 1.48–1.62 Å
O: neighbours 1 to 2 P at 1.48–1.62 Å, 0 to 1 Cr at 1.93–2.01 Å, 0 to 1 Li at 1.93–2.10 Å, 0 to 1 V at 1.83–1.98 Å
Volume 246.3 Å³ per formula unit, formation energy −52.59 eV per formula unit

---

LiCrVP4O14
Space group P1 (No. 1), 21 atoms in the conventional cell
Cell: a = 4.779 Å, b = 6.885 Å, c = 7.881 Å, α = 90.11 °, β = 90.42 °, γ = 108.07 °
Li ×1 at 0.1671 0.6795 0.1292; neighbours 4 O at 1.92–2.09 Å
V ×1 at 0.2060 0.7246 0.5057; neighbours 6 O at 1.83–1.99 Å
Cr ×1 at 0.7829 0.2719 0.9957; neighbours 6 O at 1.94–2.00 Å
P ×1 at 0.3978 0.5139 0.8159; neighbours 4 O at 1.49–1.60 Å
P ×1 at 0.2241 0.0919 0.2216; neighbours 4 O at 1.50–1.60 Å
P ×1 at 0.7840 0.9120 0.7206; neighbours 4 O at 1.48–1.59 Å
P ×1 at 0.5980 0.4826 0.3211; neighbours 4 O at 1.51–1.58 Å
O ×1 at 0.0596 0.8558 0.6689; neighbours 1 P at 1.54 Å, 1 V at 1.83 Å
O ×1 at 0.1361 0.8884 0.3152; neighbours 1 P at 1.53 Å, 1 V at 1.97 Å, 1 Li at 2.09 Å
O ×1 at 0.1670 0.4873 0.9519; neighbours 1 P at 1.51 Å, 1 Li at 1.92 Å, 1 Cr at 2.00 Å
O ×1 at 0.2638 0.5187 0.6399; neighbours 1 P at 1.53 Å, 1 V at 1.86 Å
O ×1 at 0.3809 0.6055 0.3189; neighbours 1 P at 1.53 Å, 1 Li at 1.96 Å, 1 V at 1.99 Å
O ×1 at 0.5921 0.9022 0.5642; neighbours 1 P at 1.52 Å, 1 V at 1.92 Å
O ×1 at 0.6111 0.7415 0.8511; neighbours 2 P at 1.59 Å
O ×1 at 0.4205 0.2514 0.3567; neighbours 2 P at 1.58–1.60 Å
O ×1 at 0.4104 0.0769 0.0706; neighbours 1 P at 1.51 Å, 1 Cr at 1.96 Å
O ×1 at 0.5757 0.3710 0.8197; neighbours 1 P at 1.49 Å, 1 Cr at 1.94 Å
O ×1 at 0.7421 0.4921 0.1491; neighbours 1 P at 1.52 Å, 1 Cr at 1.99 Å, 1 Li at 2.05 Å
O ×1 at 0.8182 0.5441 0.4645; neighbours 1 P at 1.51 Å, 1 V at 1.91 Å
O ×1 at 0.8750 0.1058 0.8185; neighbours 1 P at 1.48 Å, 1 Cr at 1.94 Å
O ×1 at 0.9634 0.1595 0.1786; neighbours 1 P at 1.50 Å, 1 Cr at 1.95 Å
Volume 246.5 Å³ per formula unit, formation energy −52.62 eV per formula unit

---

Li6CrV3P6O24
Space group P1 (No. 1), 40 atoms in the conventional cell
Cell: a = 8.197 Å, b = 8.229 Å, c = 8.864 Å, α = 62.81 °, β = 62.88 °, γ = 60.58 °
Li ×1 at 0.2414 0.9461 0.1369; neighbours 4 O at 1.95–2.39 Å
Li ×1 at 0.8157 0.5793 0.3646; neighbours 4 O at 1.91–2.05 Å
Li ×1 at 0.5711 0.2421 0.3708; neighbours 4 O at 1.91–2.05 Å
Li ×1 at 0.1589 0.4421 0.6387; neighbours 4 O at 1.90–2.09 Å
Li ×1 at 0.7386 0.0719 0.8639; neighbours 4 O at 1.97–2.27 Å
Li ×1 at 0.4058 0.7817 0.6316; neighbours 4 O at 1.92–2.06 Å
V ×1 at 0.8404 0.8565 0.4563; neighbours 6 O at 1.95–2.07 Å
V ×1 at 0.6371 0.6552 0.0663; neighbours 6 O at 1.91–2.05 Å
V ×1 at 0.3418 0.3666 0.9323; neighbours 6 O at 1.91–2.06 Å
Cr ×1 at 0.1397 0.1670 0.5407; neighbours 6 O at 1.95–2.02 Å
P ×1 at 0.2384 0.5471 0.2523; neighbours 4 O at 1.51–1.56 Å
P ×1 at 0.9545 0.2568 0.2478; neighbours 4 O at 1.52–1.54 Å
P ×1 at 0.5290 0.9672 0.2557; neighbours 4 O at 1.51–1.54 Å
P ×1 at 0.4456 0.0553 0.7452; neighbours 4 O at 1.52–1.54 Å
P ×1 at 0.0235 0.7699 0.7511; neighbours 4 O at 1.52–1.55 Å
P ×1 at 0.7420 0.4718 0.7465; neighbours 4 O at 1.51–1.56 Å
O ×1 at 0.6971 0.5223 0.9085; neighbours 1 P at 1.51 Å, 1 V at 1.91 Å
O ×1 at 0.4710 0.9115 0.9242; neighbours 1 P at 1.52 Å, 1 Li at 1.98 Å, 1 V at 2.05 Å
O ×1 at 0.0219 0.6745 0.3071; neighbours 1 P at 1.53 Å, 1 Li at 1.97 Å, 1 V at 2.01 Å
O ×1 at 0.8654 0.7410 0.9289; neighbours 1 P at 1.52 Å, 1 V at 1.98 Å, 1 Li at 2.27 Å
O ×1 at 0.3653 0.6552 0.2180; neighbours 1 P at 1.53 Å, 1 Li at 2.00 Å, 1 V at 2.01 Å
O ×1 at 0.2837 0.3569 0.4098; neighbours 1 P at 1.56 Å, 2 Li at 1.98–2.09 Å, 1 Cr at 2.02 Å
O ×1 at 0.9873 0.0391 0.3051; neighbours 1 P at 1.54 Å, 1 Li at 1.95 Å, 1 V at 1.99 Å
O ×1 at 0.7461 0.3844 0.2348; neighbours 1 P at 1.53 Å, 1 Li at 1.91 Å, 1 V at 2.05 Å
O ×1 at 0.6214 0.7577 0.2449; neighbours 1 P at 1.54 Å, 1 Li at 1.91 Å, 1 V at 2.04 Å
O ×1 at 0.6429 0.0412 0.5980; neighbours 1 P at 1.54 Å, 1 V at 1.99 Å, 1 Li at 2.05 Å
O ×1 at 0.3117 0.0185 0.6967; neighbours 1 P at 1.54 Å, 1 Li at 1.97 Å, 1 Cr at 1.98 Å
O ×1 at 0.9980 0.7143 0.6202; neighbours 1 P at 1.55 Å, 1 Li at 1.93 Å, 1 V at 1.95 Å
O ×1 at 0.9758 0.3088 0.3828; neighbours 1 P at 1.54 Å, 1 Li at 1.92 Å, 1 Cr at 1.95 Å
O ×1 at 0.6624 0.0048 0.3048; neighbours 1 P at 1.54 Å, 1 Li at 1.98 Å, 1 V at 1.99 Å
O ×1 at 0.3323 0.9823 0.4044; neighbours 1 P at 1.54 Å, 1 Cr at 1.96 Å, 1 Li at 2.06 Å
O ×1 at 0.3533 0.2646 0.7570; neighbours 1 P at 1.54 Å, 1 Li at 1.90 Å, 1 V at 2.03 Å
O ×1 at 0.2306 0.6394 0.7654; neighbours 1 P at 1.53 Å, 1 Li at 1.92 Å, 1 V at 2.06 Å
O ×1 at 0.9945 0.9870 0.6887; neighbours 1 P at 1.53 Å, 1 Cr at 1.97 Å, 1 Li at 1.97 Å
O ×1 at 0.6932 0.6612 0.5904; neighbours 1 P at 1.56 Å, 2 Li at 1.98–2.05 Å, 1 V at 2.07 Å
O ×1 at 0.6153 0.3615 0.7853; neighbours 1 P at 1.53 Å, 1 Li at 1.99 Å, 1 V at 2.01 Å
O ×1 at 0.1077 0.2943 0.0686; neighbours 1 P at 1.52 Å, 1 V at 1.96 Å, 1 Li at 2.39 Å
O ×1 at 0.9590 0.3450 0.6902; neighbours 1 P at 1.53 Å, 1 Li at 1.95 Å, 1 Cr at 1.99 Å
O ×1 at 0.5033 0.1089 0.0767; neighbours 1 P at 1.51 Å, 1 Li at 2.00 Å, 1 V at 2.05 Å
O ×1 at 0.2880 0.4978 0.0888; neighbours 1 P at 1.51 Å, 1 V at 1.91 Å
Volume 442.1 Å³ per formula unit, formation energy −105.07 eV per formula unit